Isostructural LuESi, E = Co, Rh and Ir, Pnma (No. 62) (calculated, ±1.2 kcal/mol per atom)

| compound | a (Å) | b (Å) | c (Å) | E–Si distance (Å) | formation energy (kcal/mol) |
| --- | --- | --- | --- | --- | --- |
| LuCoSi | 6.623 | 4.060 | 7.083 | 2.37 | -55 |
| LuRhSi | 6.664 | 4.133 | 7.358 | 2.44 | -76 |
| LuIrSi | 6.623 | 4.119 | 7.402 | 2.45 | -78 |